Crystal structures (computed, ±1.2 kcal/mol per atom)

### Si3Se
Space group Fm-3m (No. 225), 16 atoms in the conventional cell
Cell: a = 6.386 Å
Si ×8 at 0.7500 0.7500 0.7500
Si ×4 at 0.0000 0.0000 0.0000
Se ×4 at 0.5000 0.0000 0.0000
Volume 65.1 Å³ per formula unit, formation energy 62 kcal/mol

---

### RhAl
Space group Pm-3m (No. 221), 2 atoms in the conventional cell
Cell: a = 2.967 Å
Al ×1 at 0.5000 0.5000 0.5000
Rh ×1 at 0.0000 0.0000 0.0000
Volume 26.1 Å³ per formula unit, formation energy -52 kcal/mol

---

### Nd2As4O9
Space group P-1 (No. 2), 30 atoms in the conventional cell
Cell: a = 6.844 Å, b = 7.604 Å, c = 9.524 Å, α = 96.62 °, β = 103.70 °, γ = 104.46 °
Nd ×2 at 0.7495 0.9436 0.1207
Nd ×2 at 0.7790 0.4680 0.0959
As ×2 at 0.8237 0.2285 0.4422
As ×2 at 0.3201 0.2376 0.5780
As ×2 at 0.6931 0.6489 0.7921
As ×2 at 0.2506 0.9223 0.2150
O ×2 at 0.8618 0.8951 0.8546
O ×2 at 0.1259 0.4572 0.1285
O ×2 at 0.6289 0.6663 0.2401
O ×2 at 0.6582 0.1309 0.9391
O ×2 at 0.1036 0.3197 0.4950
O ×2 at 0.9993 0.2228 0.8247
O ×2 at 0.5916 0.6661 0.9468
O ×2 at 0.8189 0.9870 0.3904
O ×2 at 0.2276 0.7503 0.7411
Volume 229.1 Å³ per formula unit, formation energy -797 kcal/mol

---

### Mg2PdLaH7
Space group P2_12_12_1 (No. 19), 44 atoms in the conventional cell
Cell: a = 4.716 Å, b = 8.046 Å, c = 11.644 Å
La ×4 at 0.9993 0.9527 0.7172
Mg ×4 at 0.9890 0.8384 0.3970
Mg ×4 at 0.9946 0.2210 0.3997
H ×4 at 0.5304 0.9018 0.6302
H ×4 at 0.1072 0.0151 0.5147
H ×4 at 0.5968 0.1614 0.4491
H ×4 at 0.5343 0.8284 0.3882
H ×4 at 0.2693 0.2830 0.2870
H ×4 at 0.9766 0.0281 0.2998
H ×4 at 0.7528 0.2896 0.2673
Pd ×4 at 0.4667 0.9734 0.4937
Volume 110.4 Å³ per formula unit, formation energy -104 kcal/mol